Crystal structures of Mg3Ac (calculated, ±7 meV/atom)

A) Fm-3m, 111.5 Å³ per formula unit, energy above the lowest 0 meV/atom; a = 7.640 Å
   Ac (0.000, 0.000, 0.500): 14 Mg at 3.31–3.82 Å
   Mg (0.500, 0.000, 0.500): 8 Mg at 3.31 Å, 6 Ac at 3.82 Å
   Mg (0.250, 0.250, 0.750): 4 Mg at 3.31 Å, 4 Ac at 3.31 Å
B) P6_3/mmc, 116.0 Å³ per formula unit, energy above the lowest 14 meV/atom; a = 7.122 Å, c = 5.282 Å
   Ac (0.333, 0.667, 0.750): 12 Mg at 3.45–3.56 Å, 8 Ac at 4.89–5.28 Å
   Mg (0.307, 0.153, 0.750): 6 Mg at 3.25–3.27 Å, 4 Ac at 3.45–3.56 Å